Relaxed crystal structure (calculated, from a machine-learned potential, ±0.7 kcal/mol per atom)

### MgMoW2Te2Se2S2
Space group P3m1 (No. 156), 10 atoms in the conventional cell
Cell: a = 3.318 Å, c = 22.230 Å
Mg ×1 at 0.0000 0.0000 0.8702; neighbours 1 S at 2.66 Å, 1 Te at 3.14 Å
Te ×1 at 0.0000 0.0000 0.5592; neighbours 3 W at 2.69 Å
Te ×1 at 0.0000 0.0000 0.7289; neighbours 3 W at 2.69 Å, 1 Mg at 3.14 Å
Mo ×1 at 0.6667 0.3333 0.0574; neighbours 6 S at 2.43 Å
W ×1 at 0.6667 0.3333 0.6441; neighbours 6 Te at 2.69 Å, 6 W at 3.32 Å
W ×1 at 0.0000 0.0000 0.3369; neighbours 6 Se at 2.53 Å
Se ×1 at 0.6667 0.3333 0.4115; neighbours 3 W at 2.53 Å
Se ×1 at 0.6667 0.3333 0.2623; neighbours 3 W at 2.53 Å
S ×1 at 0.0000 0.0000 0.9898; neighbours 3 Mo at 2.44 Å, 1 Mg at 2.66 Å
S ×1 at 0.0000 0.0000 0.1249; neighbours 3 Mo at 2.43 Å
Volume 211.9 Å³ per formula unit, formation energy -105 kcal/mol

---

Relaxed crystal structures (±5 kJ/mol per atom)

### H3SiF
Space group P2_1/c (No. 14), 20 atoms in the conventional cell
Cell: a = 4.629 Å, b = 7.530 Å, c = 8.381 Å, β = 116.83 °
Si ×4 at 0.8917 0.7722 0.0904
H ×4 at 0.2293 0.7802 0.2282
H ×4 at 0.6783 0.8929 0.1253
H ×4 at 0.7675 0.9107 0.5572
F ×4 at 0.8902 0.8373 0.9065
Volume 65.2 Å³ per formula unit, formation energy -401 kJ/mol

---

### SrNiF6
Space group R-3m (No. 166), 24 atoms in the conventional cell
Cell: a = 7.068 Å, c = 6.597 Å
Sr ×3 at 0.0000 0.0000 0.5000
Ni ×3 at 0.6667 0.3333 0.3333
F ×18 at 0.2183 0.4366 0.5047
Volume 95.1 Å³ per formula unit, formation energy -1978 kJ/mol